## Polymorphs of SnO2 (calculated, machine-learned potential, ±0.5 kcal/mol)

A) Pnma, 39.9 Å³ per formula unit, energy above the lowest 9.4 kcal/mol
   Sn: 6 O at 2.05–2.08 Å
   Sn: 6 O at 2.04–2.09 Å
   O: 3 Sn at 2.06–2.09 Å
   O: 3 Sn at 2.04–2.06 Å
   O: 3 Sn at 2.06–2.08 Å
   O: 3 Sn at 2.05–2.08 Å
B) R-3m, 37.3 Å³ per formula unit, energy above the lowest 15.0 kcal/mol
   Sn: 6 O at 2.08 Å
   O: 3 Sn at 2.08 Å
C) P4_2/mnm, 35.5 Å³ per formula unit, energy above the lowest 0.0 kcal/mol
   Sn: 6 O at 2.04 Å
   O: 3 Sn at 2.04 Å
D) Fm-3m, 31.8 Å³ per formula unit, energy above the lowest 20.3 kcal/mol
   Sn: 8 O at 2.18 Å
   O: 4 Sn at 2.18 Å

* * *

## ASnO3, A = Mg, Ca and Sr, space group R-3 (No. 148) (±0.7 kcal/mol per atom)

| compound | a (Å) | c (Å) | formation energy (kcal/mol) |
| --- | --- | --- | --- |
| MgSnO3 | 5.236 | 14.020 | -282 |
| CaSnO3 | 5.474 | 15.229 | -300 |
| SrSnO3 | 5.576 | 16.077 | -292 |